Mixtures of solids and their lowest-energy products at 0 K (calculated)

BBr3 + TmBr3: no products of lower energy found
RbI + TlI3 -> RbI3 + TlI   −4 ± 4 kJ/mol
CaI2 + AsI3: no products of lower energy found
Tm2S3 + ReS2: no products of lower energy found

BBr3 + NiBr2: no products of lower energy found

ReCl4 + CCl3: no products of lower energy found

Hg2I2 + Sn = 2 Hg + SnI2
Formation energies (kcal/mol): Hg2I2 -27.5; Sn 0.0; Hg 0.0; SnI2 -35.9.
ΔE = 2×(0.0) + 1×(-35.9) − 1×(-27.5) − 1×(0.0) ≈ -8 ± 2 kcal/mol